# Crystal structure (computed, ±1.2 kcal/mol per atom)

### Y2CoIr
Space group Amm2 (No. 38), 8 atoms in the conventional cell
Cell: a = 4.002 Å, b = 4.039 Å, c = 10.386 Å
Y ×2; neighbours 4 Ir at 2.97 Å, 3 Co at 2.98 Å, 10 Y at 3.57–4.04 Å
Y ×2; neighbours 4 Co at 2.96 Å, 3 Ir at 2.98–3.01 Å, 10 Y at 3.57–4.04 Å
Co ×2; neighbours 2 Ir at 2.42 Å, 7 Y at 2.96–3.00 Å
Ir ×2; neighbours 2 Co at 2.42 Å, 7 Y at 2.97–3.01 Å
Volume 84.0 Å³ per formula unit, formation energy -43 kcal/mol